# Crystal structures of BaCaCeSnO6 (computed, ±6 kJ/mol)

A) P222, 145.1 Å³ per formula unit, relative energy 0.0 kJ/mol; a = 8.326 Å, b = 8.338 Å, c = 8.359 Å
   Ba: 12 O at 2.64–3.50 Å
   Ca: 4 to 8 O at 2.38–3.09 Å
   Ce: 6 O at 2.18–2.24 Å
   Sn: 6 O at 2.04–2.08 Å
   O: 1 Sn at 2.04–2.08 Å, 1 Ce at 2.18–2.24 Å, 1 to 2 Ca at 2.38–3.09 Å, 1 to 3 Ba at 2.64–3.50 Å
B) C2/c, 145.2 Å³ per formula unit, relative energy 3.7 kJ/mol; a = 8.329 Å, b = 8.298 Å, c = 8.403 Å, β = 90.2 °
   Ba: 10 O at 2.71–3.11 Å
   Ca: 6 O at 2.41–2.98 Å
   Ce: 6 O at 2.18–2.26 Å
   Sn: 6 O at 2.04–2.09 Å
   O: 1 Sn at 2.04–2.09 Å, 1 Ce at 2.18–2.26 Å, 0 to 2 Ca at 2.41–2.98 Å, 1 to 2 Ba at 2.71–3.11 Å
C) F-43m, 150.1 Å³ per formula unit, relative energy 83.3 kJ/mol; a = 8.437 Å
   Ba: 12 O at 2.98 Å
   Ca: 12 O at 2.98 Å
   Ce: 6 O at 2.18 Å
   Sn: 6 O at 2.03 Å
   O: 1 Sn at 2.03 Å, 1 Ce at 2.18 Å, 2 Ca at 2.98 Å, 2 Ba at 2.98 Å

* * *

# Crystal structures of BaCaEuBiO6

A) P2/c, 148.3 Å³ per formula unit, relative energy 0.0 kJ/mol
   Ba: 10 O at 2.62–3.18 Å
   Ca: 6 O at 2.25–2.34 Å
   Eu: 6 to 8 O at 2.28–3.10 Å
   Bi: 6 O at 2.05–2.16 Å
   O: 1 Bi at 2.05–2.16 Å, 1 Ca at 2.25–2.34 Å, 1 to 2 Ba at 2.62–3.18 Å, 1 to 2 Eu at 2.28–3.10 Å
B) P1, 148.6 Å³ per formula unit, relative energy 19.3 kJ/mol
   Ba: 12 O at 2.56–3.44 Å
   Ca: 6 O at 2.24–2.37 Å
   Eu: 6 O at 2.34–2.50 Å
   Bi: 6 O at 2.08–2.12 Å
   O: 1 Bi at 2.08–2.12 Å, 1 Ca at 2.24–2.37 Å, 1 Eu at 2.34–2.50 Å, 2 Ba at 2.56–3.44 Å
C) P-1, 150.7 Å³ per formula unit, relative energy 10.6 kJ/mol
   Ba: 10 O at 2.65–3.28 Å
   Ca: 8 O at 2.38–3.14 Å
   Eu: 6 O at 2.23–2.32 Å
   Bi: 6 O at 2.06–2.11 Å
   O: 1 Bi at 2.06–2.11 Å, 1 Eu at 2.23–2.32 Å, 1 to 2 Ba at 2.65–3.28 Å, 1 to 2 Ca at 2.38–3.14 Å

* * *

# Crystal structures of BaCaEuNbO6 (±1.5 kcal/mol)

a) F-43m, 149.1 Å³ per formula unit, energy above the lowest 28.2 kcal/mol; a = 8.417 Å
   Ba: 12 O at 2.98 Å
   Ca: 12 O at 2.98 Å
   Eu: 6 O at 2.23 Å
   Nb: 6 O at 1.97 Å
   O: 1 Nb at 1.97 Å, 1 Eu at 2.23 Å, 2 Ca at 2.98 Å, 2 Ba at 2.98 Å
b) P222, 143.6 Å³ per formula unit, energy above the lowest 5.1 kcal/mol; a = 8.302 Å, b = 8.306 Å, c = 8.330 Å
   Ba: 12 O at 2.62–3.51 Å
   Ca: 4 to 8 O at 2.35–3.11 Å
   Eu: 6 O at 2.25–2.34 Å
   Nb: 6 O at 1.96–2.04 Å
   O: 1 Nb at 1.96–2.04 Å, 1 Eu at 2.25–2.34 Å, 1 to 3 Ba at 2.62–3.51 Å, 0 to 2 Ca at 2.35–3.11 Å
c) P1, 141.2 Å³ per formula unit, energy above the lowest 0.0 kcal/mol; a = 8.254 Å, b = 8.259 Å, c = 8.283 Å, α = 89.9 °, β = 89.9 °, γ = 89.9 °
   Ba: 11 O at 2.56–3.63 Å
   Ca: 6 O at 2.26–2.44 Å
   Eu: 8 O at 2.24–3.23 Å
   Nb: 6 O at 1.91–2.17 Å
   O: 1 Nb at 1.91–2.17 Å, 1 to 2 Eu at 2.24–3.23 Å, 1 Ca at 2.26–2.44 Å, 1 to 2 Ba at 2.56–3.63 Å

* * *

# Crystal structures of BaCaEuSbO6

1) C2/c, 143.3 Å³ per formula unit, relative energy 3.2 kcal/mol; a = 8.294 Å, b = 8.274 Å, c = 8.354 Å, β = 90.1 °
   Ba: 12 O at 2.70–3.62 Å
   Ca: 6 O at 2.41–2.97 Å
   Eu: 6 O at 2.23–2.32 Å
   Sb: 6 O at 1.97–2.00 Å
   O: 1 Sb at 1.97–2.00 Å, 1 Eu at 2.23–2.32 Å, 0 to 2 Ca at 2.41–2.97 Å, 2 Ba at 2.70–3.62 Å
2) F-43m, 147.1 Å³ per formula unit, relative energy 19.9 kcal/mol; a = 8.380 Å
   Ba: 12 O at 2.97 Å
   Ca: 12 O at 2.97 Å
   Eu: 6 O at 2.23 Å
   Sb: 6 O at 1.96 Å
   O: 1 Sb at 1.96 Å, 1 Eu at 2.23 Å, 2 Ca at 2.97 Å, 2 Ba at 2.97 Å
3) P2/c, 140.7 Å³ per formula unit, relative energy 0.0 kcal/mol; a = 8.233 Å, b = 8.228 Å, c = 11.683 Å, β = 134.7 °
   Ba: 10 to 12 O at 2.61–3.56 Å
   Ca: 6 O at 2.24–2.34 Å
   Eu: 8 O at 2.30–3.20 Å
   Sb: 6 O at 1.96–2.04 Å
   O: 1 Sb at 1.96–2.04 Å, 1 Ca at 2.24–2.34 Å, 1 to 2 Eu at 2.30–3.20 Å, 1 to 2 Ba at 2.61–3.56 Å
4) P222, 143.1 Å³ per formula unit, relative energy 2.3 kcal/mol; a = 8.288 Å, b = 8.303 Å, c = 8.320 Å
   Ba: 12 O at 2.64–3.48 Å
   Ca: 8 O at 2.39–3.14 Å
   Eu: 6 O at 2.23–2.29 Å
   Sb: 6 O at 1.97–2.00 Å
   O: 1 Sb at 1.97–2.00 Å, 1 Eu at 2.23–2.29 Å, 1 to 2 Ca at 2.39–3.14 Å, 1 to 3 Ba at 2.64–3.48 Å